Relaxed crystal structures (computed, ±1.2 kcal/mol per atom)

Mg3Ce
Space group P6_3/mmc (No. 194), 8 atoms in the conventional cell
Cell: a = 6.822 Å, c = 5.220 Å
Ce ×2; neighbours 12 Mg at 3.30–3.41 Å, 6 Ce at 4.73 Å
Mg ×6; neighbours 8 Mg at 3.24–3.50 Å, 4 Ce at 3.30–3.41 Å
Volume 105.2 Å³ per formula unit, formation energy -8 kcal/mol
Same arrangement of atoms: EuTl3, TiCo3, WRh3, GdCd3

Mg5Ce
Space group C2/m (No. 12), 12 atoms in the conventional cell
Cell: a = 13.972 Å, b = 3.209 Å, c = 6.875 Å, β = 103.30 °
Ce ×2; neighbours 2 Ce at 3.21 Å, 10 Mg at 3.37–3.44 Å
Mg ×4; neighbours 9 Mg at 3.14–3.36 Å, 2 Ce at 3.40 Å
Mg ×4; neighbours 9 Mg at 3.13–3.26 Å, 2 Ce at 3.37 Å
Mg ×2; neighbours 10 Mg at 3.21–3.36 Å, 2 Ce at 3.44 Å
Volume 150.0 Å³ per formula unit, formation energy -3 kcal/mol

MgCe
Space group P-6m2 (No. 187), 6 atoms in the conventional cell
Cell: a = 3.291 Å, c = 17.169 Å
Ce ×1; neighbours 18 Ce at 3.29–4.92 Å
Ce ×2; neighbours 12 Ce at 3.29–4.92 Å, 3 Mg at 3.46 Å
Mg ×2; neighbours 9 Mg at 3.20–3.29 Å, 3 Ce at 3.46 Å
Mg ×1; neighbours 12 Mg at 3.20–3.29 Å
Volume 53.7 Å³ per formula unit, formation energy 0 kcal/mol

Mg3Ce
Space group Pm-3m (No. 221), 4 atoms in the conventional cell
Cell: a = 4.757 Å
Ce ×1; neighbours 12 Mg at 3.36 Å, 6 Ce at 4.76 Å
Mg ×3; neighbours 4 Ce at 3.36 Å, 8 Mg at 3.36 Å
Volume 107.6 Å³ per formula unit, formation energy -5 kcal/mol
Same arrangement of atoms: CeIn3, HoGa3, EuPd3, NaAg3

MgCe
Space group C2/m (No. 12), 12 atoms in the conventional cell
Cell: a = 11.486 Å, b = 3.323 Å, c = 9.362 Å, β = 113.10 °
Ce ×4; neighbours 9 Ce at 3.32–4.75 Å, 6 Mg at 3.36–4.28 Å
Ce ×2; neighbours 12 Ce at 3.32–4.75 Å, 4 Mg at 3.51 Å
Mg ×4; neighbours 6 Mg at 3.10–3.32 Å, 6 Ce at 3.43–4.28 Å
Mg ×2; neighbours 6 Mg at 3.10–3.32 Å, 4 Ce at 3.36 Å
Volume 54.8 Å³ per formula unit, formation energy -1 kcal/mol

Mg3Ce
Space group Pmm2 (No. 25), 4 atoms in the conventional cell
Cell: a = 3.232 Å, b = 5.273 Å, c = 6.157 Å
Ce ×1; neighbours 2 Ce at 3.23 Å, 10 Mg at 3.34–3.50 Å
Mg ×1; neighbours 8 Mg at 3.19–3.27 Å, 4 Ce at 3.46–3.50 Å
Mg ×1; neighbours 6 Mg at 3.19–3.27 Å, 4 Ce at 3.34 Å
Mg ×1; neighbours 8 Mg at 3.23–3.27 Å, 2 Ce at 3.34 Å
Volume 104.9 Å³ per formula unit, formation energy 1 kcal/mol

MgCe2
Space group P-3m1 (No. 164), 6 atoms in the conventional cell
Cell: a = 3.356 Å, c = 17.596 Å
Ce ×2; neighbours 18 Ce at 3.36–4.97 Å
Ce ×2; neighbours 12 Ce at 3.36–4.97 Å, 3 Mg at 3.47 Å
Mg ×2; neighbours 9 Mg at 3.22–3.36 Å, 3 Ce at 3.47 Å
Volume 85.8 Å³ per formula unit, formation energy 0 kcal/mol

MgCe
Space group Amm2 (No. 38), 12 atoms in the conventional cell
Cell: a = 5.565 Å, b = 3.332 Å, c = 17.583 Å
Ce ×2; neighbours 8 Ce at 3.33–4.55 Å, 6 Mg at 3.34–3.53 Å
Ce ×2; neighbours 8 Ce at 3.26–3.34 Å, 4 Mg at 3.42–3.48 Å
Ce ×2; neighbours 6 Ce at 3.26–4.55 Å, 8 Mg at 3.32–3.47 Å
Mg ×2; neighbours 8 Mg at 3.24–3.38 Å, 4 Ce at 3.47–3.53 Å
Mg ×2; neighbours 4 Mg at 3.24–3.33 Å, 8 Ce at 3.32–3.48 Å
Mg ×2; neighbours 6 Mg at 3.33–3.38 Å, 6 Ce at 3.42–3.53 Å
Volume 54.3 Å³ per formula unit, formation energy -1 kcal/mol